Crystal structures (calculated, ±1.2 kcal/mol per atom)

### Er2Co3Cu
Space group R-3m (No. 166), 18 atoms in the conventional cell
Cell: a = 5.022 Å, c = 12.705 Å
Er ×6 at 0.3333 0.6667 0.7878
Co ×9 at 0.3333 0.1667 0.6667
Cu ×3 at 0.6667 0.3333 0.8333
Volume 92.5 Å³ per formula unit, formation energy -31 kcal/mol
Same arrangement of atoms: Be3Ti2Ga, Er2Fe3Al, U2Al3Ga, U2Al3Si

### LiCoCuF6
Space group P4_2nm (No. 102), 18 atoms in the conventional cell
Cell: a = 4.517 Å, c = 9.274 Å
Li ×2 at 0.5000 0.5000 0.1657
Co ×2 at 0.5000 0.5000 0.8312
Cu ×2 at 0.5000 0.5000 0.4998
F ×4 at 0.1982 0.8018 0.1753
F ×4 at 0.2027 0.7973 0.4931
F ×4 at 0.2112 0.7888 0.8332
Volume 94.6 Å³ per formula unit, formation energy -468 kcal/mol
Same arrangement of atoms: LiZnRhF6, CrSnSbO6, FeTiNbO6, GaTiTaO6

### RbCoCuF6
Space group C2/c (No. 15), 36 atoms in the conventional cell
Cell: a = 9.977 Å, b = 10.381 Å, c = 6.927 Å, β = 132.14 °
Rb ×4 at 0.5000 0.6362 0.7500
Co ×4 at 0.7500 0.7500 0.5000
Cu ×4 at 0.5000 0.0000 0.5000
F ×4 at 0.5000 0.6894 0.2500
F ×4 at 0.0000 0.5749 0.2500
F ×8 at 0.8004 0.3927 0.8726
F ×8 at 0.7860 0.3509 0.2470
Volume 133.0 Å³ per formula unit, formation energy -469 kcal/mol

### Li4Co3Cu3Fe2O16
Space group Cm (No. 8), 56 atoms in the conventional cell
Cell: a = 10.176 Å, b = 5.524 Å, c = 9.206 Å, β = 95.09 °
Li ×2 at 0.3399 0.0000 0.8990
Li ×2 at 0.0128 0.0000 0.9963
Li ×2 at 0.4827 0.5000 0.4868
Li ×2 at 0.1575 0.5000 0.4033
Fe ×2 at 0.3230 0.0000 0.4908
Fe ×2 at 0.1754 0.5000 0.9847
Co ×2 at 0.1787 0.0000 0.2135
Co ×4 at 0.0793 0.7473 0.7140
Cu ×4 at 0.4202 0.2486 0.2088
Cu ×2 at 0.3250 0.5000 0.7138
O ×4 at 0.4119 0.2465 0.5974
O ×2 at 0.4794 0.0000 0.3334
O ×2 at 0.3283 0.0000 0.1167
O ×2 at 0.0172 0.0000 0.2970
O ×2 at 0.0028 0.0000 0.8081
O ×4 at 0.2469 0.2160 0.3583
O ×2 at 0.3494 0.5000 0.0859
O ×2 at 0.1472 0.0000 0.6112
O ×4 at 0.2353 0.7258 0.8427
O ×2 at 0.1510 0.5000 0.6108
O ×4 at 0.1105 0.7422 0.0874
O ×2 at 0.0242 0.5000 0.8397
Volume 257.8 Å³ per formula unit, formation energy -811 kcal/mol

### Li4Co3Cu2Fe3O16
Space group Cm (No. 8), 56 atoms in the conventional cell
Cell: a = 9.693 Å, b = 5.606 Å, c = 9.442 Å, β = 93.97 °
Li ×2 at 0.1586 0.5000 0.1024
Li ×2 at 0.5125 0.5000 0.0048
Li ×2 at 0.5120 0.5000 0.5054
Li ×2 at 0.8198 0.5000 0.6034
Fe ×2 at 0.3268 0.5000 0.7878
Fe ×4 at 0.9120 0.7457 0.2851
Co ×4 at 0.0788 0.7452 0.7852
Co ×2 at 0.6670 0.5000 0.2868
Cu ×2 at 0.1633 0.5000 0.5102
Cu ×2 at 0.8293 0.5000 0.0073
O ×4 at 0.0803 0.7578 0.3939
O ×2 at 0.0009 0.5000 0.6831
O ×2 at 0.1703 0.5000 0.8921
O ×2 at 0.4861 0.5000 0.6881
O ×2 at 0.4897 0.5000 0.1883
O ×4 at 0.2298 0.7219 0.6664
O ×2 at 0.6605 0.5000 0.8906
O ×2 at 0.3463 0.5000 0.3902
O ×4 at 0.7507 0.7257 0.1731
O ×2 at 0.8387 0.5000 0.3937
O ×4 at 0.9199 0.7660 0.8935
O ×2 at 0.9755 0.5000 0.1635
Volume 255.9 Å³ per formula unit, formation energy -885 kcal/mol

### Sr2CoCu2GdO7
Space group Ima2 (No. 46), 52 atoms in the conventional cell
Cell: a = 22.709 Å, b = 5.464 Å, c = 5.394 Å
Sr ×8 at 0.6515 0.0107 0.4974
Gd ×4 at 0.5000 0.5000 0.9951
Co ×4 at 0.7500 0.5632 0.5343
Cu ×8 at 0.5736 0.5002 0.4948
O ×8 at 0.5660 0.7507 0.7440
O ×8 at 0.9370 0.2518 0.7463
O ×8 at 0.8250 0.0370 0.9779
O ×4 at 0.7500 0.8852 0.3888
Volume 167.3 Å³ per formula unit, formation energy -666 kcal/mol

### Co2CuGe2
Space group Pmma (No. 51), 10 atoms in the conventional cell
Cell: a = 4.989 Å, b = 3.845 Å, c = 6.630 Å
Co ×2 at 0.2500 0.5000 0.1599
Co ×2 at 0.5000 0.5000 0.5000
Cu ×2 at 0.0000 0.0000 0.0000
Ge ×2 at 0.2500 0.0000 0.3781
Ge ×2 at 0.2500 0.5000 0.8048
Volume 63.6 Å³ per formula unit, formation energy -22 kcal/mol

### CoCu2GeS4
Space group I-42m (No. 121), 16 atoms in the conventional cell
Cell: a = 5.251 Å, c = 10.583 Å
Co ×2 at 0.5000 0.5000 0.5000
Cu ×4 at 0.0000 0.5000 0.7500
Ge ×2 at 0.0000 0.0000 0.5000
S ×8 at 0.2566 0.2566 0.8757
Volume 145.9 Å³ per formula unit, formation energy -90 kcal/mol
Same arrangement of atoms: CdCu2SnSe4, Cu2FeGeS4, MnCu2SnTe4, In4GeSb2Te